Mixtures of solids and their lowest-energy products at 0 K (calculated)

UF6 + 2 Nd ⟶ U + 2 NdF3
Formation energies (kcal/mol): UF6 -534; Nd 0; U 0; NdF3 -406.
ΔE = 1×(0) + 2×(-406) − 1×(-534) − 2×(0) = -278 ± 4 kcal/mol

6 CuSe + 4 Ga ⟶ Cu3Ga + 3 CuGaSe2
Formation energies (kcal/mol): CuSe -10; Ga 0; Cu3Ga -14; CuGaSe2 -60.
ΔE = 1×(-14) + 3×(-60) − 6×(-10) − 4×(0) = -134 ± 14 kcal/mol